Crystal structures (computed, machine-learned potential, ±0.03 eV/atom)

Mg2Sc3MnS8
Space group C2/m (No. 12), 28 atoms in the conventional cell
Cell: a = 13.015 Å, b = 7.386 Å, c = 7.337 Å, β = 124.16 °
Mg ×4 at 0.1224 0.0000 0.8676; neighbours 4 S at 2.40–2.46 Å
Sc ×2 at 0.5000 0.0000 0.0000; neighbours 6 S at 2.55–2.58 Å
Sc ×4 at 0.2500 0.7500 0.5000; neighbours 6 S at 2.53–2.60 Å
Mn ×2 at 0.0000 0.5000 0.5000; neighbours 6 S at 2.41–2.70 Å
S ×4 at 0.2498 0.0000 0.2633; neighbours 1 Mg at 2.40 Å, 2 Sc at 2.53 Å, 1 Mn at 2.70 Å
S ×8 at 0.0092 0.2721 0.2747; neighbours 1 Mn at 2.41 Å, 1 Mg at 2.46 Å, 2 Sc at 2.58–2.60 Å
S ×4 at 0.2370 0.5000 0.2474; neighbours 1 Mg at 2.41 Å, 3 Sc at 2.55 Å
Volume 291.8 Å³ per formula unit, formation energy -1.813 eV/atom

---

Mg2ScMn3S8
Space group C2/m (No. 12), 28 atoms in the conventional cell
Cell: a = 13.185 Å, b = 7.025 Å, c = 7.057 Å, β = 121.64 °
Mg ×4 at 0.8742 0.0000 0.1159; neighbours 4 S at 2.40–2.46 Å
Sc ×2 at 0.0000 0.5000 0.5000; neighbours 6 S at 2.51–2.63 Å
Mn ×4 at 0.7500 0.2500 0.5000; neighbours 6 S at 2.38–2.68 Å
Mn ×2 at 0.0000 0.5000 0.0000; neighbours 6 S at 2.36–2.73 Å
S ×4 at 0.7422 0.0000 0.2642; neighbours 3 Mn at 2.38–2.73 Å, 1 Mg at 2.46 Å
S ×8 at 0.9879 0.7386 0.7526; neighbours 2 Mn at 2.36–2.68 Å, 1 Mg at 2.40 Å, 1 Sc at 2.51 Å
S ×4 at 0.7663 0.5000 0.2880; neighbours 2 Mn at 2.39 Å, 1 Mg at 2.45 Å, 1 Sc at 2.63 Å
Volume 278.3 Å³ per formula unit, formation energy -1.287 eV/atom

---

Mg2SmMn3S8
Space group R-3m (No. 166), 42 atoms in the conventional cell
Cell: a = 7.353 Å, c = 18.536 Å
Sm ×3 at 0.6667 0.3333 0.8333; neighbours 6 S at 2.72 Å
Mg ×6 at 0.0000 0.0000 0.8773; neighbours 4 S at 2.44 Å
Mn ×9 at 0.8333 0.6667 0.6667; neighbours 6 S at 2.43–2.58 Å
S ×6 at 0.0000 0.0000 0.7457; neighbours 1 Mg at 2.44 Å, 3 Mn at 2.58 Å
S ×18 at 0.5080 0.0161 0.7349; neighbours 2 Mn at 2.43 Å, 1 Mg at 2.44 Å, 1 Sm at 2.72 Å
Volume 289.3 Å³ per formula unit, formation energy -1.252 eV/atom
Same arrangement of atoms: Mg2NiMn3S8, Mg2Cr3VS8, Mg2ScCr3S8, Mg2TiV3S8


Lowest-energy products of mixtures of solids, 0 K

MnS + Rh: no products of lower energy found
CrF3 + Fe: no products of lower energy found
PrI3 + GeI4: no products of lower energy found
MgSe + Be: no products of lower energy found
US3 + Li2S: no products of lower energy found
HfF4 + 2 KF -> K2HfF6   -124 ± 6 kJ/mol
PBr3 + 3 Li -> P + 3 LiBr   -876 ± 13 kJ/mol
Re2O7 + 14 Na -> 2 Re + 7 Na2O   -1611 ± 40 kJ/mol
3 RuTe2 + 4 Ho -> 3 Ru + 2 Ho2Te3   -1210 ± 50 kJ/mol
Rb2Se + Pt: no products of lower energy found


MnS + Nd2S3: no products of lower energy found
Co2S3 + 3 Eu ⟶ 2 Co + 3 EuS   -283 ± 6 kcal/mol
LuBr3 + InBr3: no products of lower energy found